KCu3GSe4, G = Si, Ge and Pb, space group P-43m (No. 215) (calculated, ±0.7 kcal/mol per atom)

compound   a (Å)  volume per formula unit (Å³)  G–Se distance (Å)  formation energy from the elements (kcal/mol)
KCu3SiSe4  6.077  224.4                         2.25               -101
KCu3GeSe4  6.131  230.4                         2.32               -78
KCu3PbSe4  6.296  249.6                         2.52               -36

---

Bond lengths by coordination number

| bond | neighbours | average length, median (Å) | average length, middle 80% (Å) | crystals | example |
| --- | --- | --- | --- | --- | --- |
| Li(I)–Se | 4 | 2.57 | 2.52–2.65 | 8 | NaLiSe |
| Li(I)–Se | 6 | 2.85 | 2.81–2.90 | 5 | LiGdSe2 |

---

LiASe2, A = Al, Ga and In, space group Pna2_1 (No. 33) (±3 kJ/mol per atom)

LiAlSe2: a 6.795 Å; b 8.207 Å; c 6.503 Å; A–Se distance 2.37 Å; formation energy -503 kJ/mol. LiGaSe2: a 6.819 Å; b 8.193 Å; c 6.531 Å; A–Se distance 2.39 Å; formation energy -419 kJ/mol. LiInSe2: a 7.171 Å; b 8.385 Å; c 6.779 Å; A–Se distance 2.57 Å; formation energy -399 kJ/mol.

---

Reaction energies between solids at 0 K

3 Li2Se + La2Te3 → 3 Li2Te + La2Se3   −0.10 ± 0.4 eV
6 AgCl + Sc2Te3 → 3 Ag2Te + 2 ScCl3   −5.65 ± 0.5 eV
Ag2Se + SrS → Ag2S + SrSe   0.33 ± 0.15 eV
2 Li2S + ZrBr4 → 4 LiBr + ZrS2   −3.03 ± 0.3 eV
Ga2Se3 + 2 LuF3 → 2 GaF3 + Lu2Se3   4.48 ± 0.4 eV
3 CaSe + 2 NdCl3 → 3 CaCl2 + Nd2Se3   −0.53 ± 0.4 eV
2 Y2Se3 + 3 ZrF4 → 4 YF3 + 3 ZrSe2   −3.96 ± 0.8 eV
Na2S + CdSe → Na2Se + CdS   −0.05 ± 0.15 eV
3 ZnS + 2 LaN → Zn3N2 + La2S3   −0.77 ± 0.3 eV
Mg3N2 + 3 CdCl2 → 3 MgCl2 + Cd3N2   −0.85 ± 0.5 eV

---

Lowest-energy products of mixtures of solids, 0 K

Li2Se + Np: no products of lower energy found
TlF3 + Cr ⟶ Tl + CrF3   −4.29 ± 0.1 eV
CF4 + 2 Mg ⟶ C + 2 MgF2   −13.38 ± 0.14 eV
3 Tc2O7 + 14 Nd ⟶ 6 Tc + 7 Nd2O3   −98.13 ± 0.8 eV

---

Reaction energies between solids at 0 K

Li2Se + 2 AgBr -> 2 LiBr + Ag2Se
Formation energies (kcal/mol): Li2Se -101; AgBr -22; LiBr -82; Ag2Se -10.
ΔE = 2×(-82) + 1×(-10) − 1×(-101) − 2×(-22) = -29 ± 5 kcal/mol

2 SrF2 + HfSe2 -> 2 SrSe + HfF4
Formation energies (kcal/mol): SrF2 -294.425; HfSe2 -106.243; SrSe -109.820; HfF4 -463.937.
ΔE = 2×(-109.820) + 1×(-463.937) − 2×(-294.425) − 1×(-106.243) ≈ 12 ± 6 kcal/mol

2 BaS + ZrO2 -> 2 BaO + ZrS2
Formation energies (kcal/mol): BaS -113; ZrO2 -263; BaO -132; ZrS2 -121.
ΔE = 2×(-132) + 1×(-121) − 2×(-113) − 1×(-263) = 104 ± 4 kcal/mol

K2O + Ag2Te -> K2Te + Ag2O
Formation energies (kcal/mol): K2O -83.7; Ag2Te -7.9; K2Te -82.0; Ag2O -8.3.
ΔE = 1×(-82.0) + 1×(-8.3) − 1×(-83.7) − 1×(-7.9) ≈ 1 ± 4 kcal/mol

ZnBr2 + CdSe -> ZnSe + CdBr2
Formation energies (kcal/mol): ZnBr2 -77; CdSe -35; ZnSe -43; CdBr2 -73.
ΔE = 1×(-43) + 1×(-73) − 1×(-77) − 1×(-35) = -4 ± 3 kcal/mol

6 CsF + Lu2O3 -> 3 Cs2O + 2 LuF3
Formation energies (kcal/mol): CsF -132.7; Lu2O3 -458.3; Cs2O -81.1; LuF3 -402.3.
ΔE = 3×(-81.1) + 2×(-402.3) − 6×(-132.7) − 1×(-458.3) ≈ 207 ± 7 kcal/mol

3 CaTe + Al2Se3 -> 3 CaSe + Al2Te3
Formation energies (kcal/mol): CaTe -87.4; Al2Se3 -121.5; CaSe -106.7; Al2Te3 -65.2.
ΔE = 3×(-106.7) + 1×(-65.2) − 3×(-87.4) − 1×(-121.5) ≈ -2 ± 8 kcal/mol

3 BaBr2 + 2 LaI3 -> 3 BaI2 + 2 LaBr3
Formation energies (kcal/mol): BaBr2 -179; LaI3 -161; BaI2 -146; LaBr3 -212.
ΔE = 3×(-146) + 2×(-212) − 3×(-179) − 2×(-161) = -3 ± 3 kcal/mol

2 YCl3 + La2O3 -> Y2O3 + 2 LaCl3
Formation energies (kcal/mol): YCl3 -243.3; La2O3 -428.3; Y2O3 -459.8; LaCl3 -257.1.
ΔE = 1×(-459.8) + 2×(-257.1) − 2×(-243.3) − 1×(-428.3) ≈ -59 ± 5 kcal/mol

3 CaF2 + 2 NdBr3 -> 3 CaBr2 + 2 NdF3
Formation energies (kcal/mol): CaF2 -295; NdBr3 -201; CaBr2 -161; NdF3 -406.
ΔE = 3×(-161) + 2×(-406) − 3×(-295) − 2×(-201) = -8 ± 3 kcal/mol

---

Coordination of Li by Se alone, 157 crystal sites

{"neighbours": "4", "share": "54%"}
{"neighbours": "5", "share": "15%"}
{"neighbours": "6", "share": "29%"}
{"neighbours": "other", "share": "2%"}

---

Reaction energies between solids at 0 K

Li2Se + Rb2S ⟶ Li2S + Rb2Se   -37 ± 17 kJ/mol
3 CaTe + La2S3 ⟶ 3 CaS + La2Te3   -10 ± 30 kJ/mol
3 CdI2 + Sc2Te3 ⟶ 3 CdTe + 2 ScI3   -3 ± 40 kJ/mol
3 Ag2O + Y2Se3 ⟶ 3 Ag2Se + Y2O3   -884 ± 40 kJ/mol
2 K3N + 3 MgCl2 ⟶ 6 KCl + Mg3N2   -1500 ± 60 kJ/mol
2 SrSe + ZrBr4 ⟶ 2 SrBr2 + ZrSe2   -245 ± 30 kJ/mol